## Crystal structure (calculated, ±3 kJ/mol per atom)

Gd5As2O12
Space group C2 (No. 5), 38 atoms in the conventional cell
Cell: a = 12.262 Å, b = 5.946 Å, c = 7.249 Å, β = 107.20 °
Gd ×4 at 0.6944 0.9994 0.8584; neighbours 7 O at 2.30–2.43 Å
Gd ×4 at 0.6929 0.0012 0.3330; neighbours 7 O at 2.31–2.44 Å
Gd ×2 at 0.5000 0.5187 0.0000; neighbours 6 O at 2.29–2.39 Å
As ×2 at 0.0000 0.2580 0.5000; neighbours 6 O at 1.79–1.92 Å, 1 As at 2.78 Å
As ×2 at 0.5000 0.2901 0.5000; neighbours 4 O at 1.80–1.90 Å, 1 As at 2.78 Å
O ×4 at 0.9991 0.0101 0.3297; neighbours 2 As at 1.80–1.92 Å, 1 Gd at 2.39 Å
O ×4 at 0.6606 0.2430 0.5777; neighbours 1 As at 1.90 Å, 3 Gd at 2.31–2.43 Å
O ×4 at 0.6542 0.7579 0.5771; neighbours 1 As at 1.81 Å, 3 Gd at 2.35–2.44 Å
O ×4 at 0.6504 0.2550 0.0767; neighbours 4 Gd at 2.33–2.37 Å
O ×4 at 0.6562 0.7514 0.0771; neighbours 4 Gd at 2.29–2.31 Å
O ×4 at 0.9996 0.4485 0.6914; neighbours 1 As at 1.79 Å, 2 Gd at 2.34–2.36 Å
Volume 252.4 Å³ per formula unit, formation energy -5577 kJ/mol